## Crystal structures (computed, machine-learned potential, ±0.05 eV per atom)

YbTmPt2
Space group Fm-3m (No. 225), 16 atoms in the conventional cell
Cell: a = 6.822 Å
Yb ×4 at 0.0000 0.0000 0.5000; neighbours 8 Pt at 2.95 Å, 6 Tm at 3.41 Å
Tm ×4 at 0.0000 0.0000 0.0000; neighbours 8 Pt at 2.95 Å, 6 Yb at 3.41 Å
Pt ×8 at 0.7500 0.2500 0.2500; neighbours 4 Tm at 2.95 Å, 4 Yb at 2.95 Å
Volume 79.4 Å³ per formula unit, formation energy -4.31 eV per formula unit
Same arrangement of atoms: Mg2DyLu, YbNdHg2, YErAl2, Be2OsCo

Sm2Cr2O5
Space group C2/c (No. 15), 36 atoms in the conventional cell
Cell: a = 15.997 Å, b = 5.276 Å, c = 5.425 Å, β = 107.54 °
Sm ×8 at 0.8794 0.2742 0.6675; neighbours 9 O at 2.29–3.17 Å
Cr ×4 at 0.7500 0.2500 0.0000; neighbours 6 O at 1.96–1.97 Å
Cr ×4 at 0.0000 0.2025 0.2500; neighbours 4 O at 1.95–2.07 Å
O ×8 at 0.2214 0.5467 0.6805; neighbours 2 Cr at 1.97 Å, 3 Sm at 2.29–2.82 Å
O ×8 at 0.8740 0.1578 0.0896; neighbours 2 Cr at 1.95 Å, 4 Sm at 2.32–3.17 Å
O ×4 at 0.0000 0.5000 0.5000; neighbours 2 Cr at 2.07 Å, 4 Sm at 2.51–2.65 Å
Volume 109.2 Å³ per formula unit, formation energy -25.60 eV per formula unit

Co21Ga2B6
Space group Fm-3m (No. 225), 116 atoms in the conventional cell
Cell: a = 10.431 Å
Ga ×8 at 0.7500 0.2500 0.2500; neighbours 16 Co at 2.39–2.87 Å
Co ×4 at 0.5000 0.0000 0.5000; neighbours 12 Co at 2.49 Å
Co ×32 at 0.8822 0.8822 0.6178; neighbours 3 B at 2.05 Å, 1 Ga at 2.39 Å, 9 Co at 2.46–2.60 Å
Co ×48 at 0.6688 0.1688 0.5000; neighbours 2 B at 2.09 Å, 10 Co at 2.40–2.60 Å, 2 Ga at 2.87 Å
B ×24 at 0.0000 0.0000 0.7226; neighbours 8 Co at 2.05–2.09 Å
Volume 283.7 Å³ per formula unit, formation energy -5.30 eV per formula unit
Same arrangement of atoms: Ti2Co21B6, Yb2Ni21B6, U2Ni21B6, Sc2Ni21B6

LiSr4Cu3Mn2S4O4
Space group P1 (No. 1), 18 atoms in the conventional cell
Cell: a = 5.749 Å, b = 6.097 Å, c = 8.871 Å, α = 92.43 °, β = 107.84 °, γ = 92.80 °
Sr ×1 at 0.5970 0.9669 0.2188; neighbours 3 O at 2.52–2.74 Å, 5 S at 3.09–3.40 Å
Sr ×1 at 0.1006 0.4544 0.1881; neighbours 4 O at 2.43–3.25 Å, 4 S at 3.10–3.57 Å
Sr ×1 at 0.8502 0.6005 0.7813; neighbours 3 O at 2.51–2.53 Å, 5 S at 2.91–3.82 Å
Sr ×1 at 0.4310 0.0154 0.8058; neighbours 4 O at 2.46–3.15 Å, 5 S at 3.10–3.83 Å
Li ×1 at 0.9852 0.2045 0.8602; neighbours 2 O at 1.82 Å, 1 S at 2.29 Å
Mn ×1 at 0.4980 0.4912 0.9965; neighbours 4 O at 2.07–2.25 Å, 2 S at 2.85–2.87 Å
Mn ×1 at 0.0463 0.9480 0.0645; neighbours 3 O at 1.97–2.06 Å, 1 S at 2.45 Å
Cu ×1 at 0.9846 0.2817 0.5087; neighbours 4 S at 2.30–2.57 Å
Cu ×1 at 0.0156 0.7334 0.4880; neighbours 4 S at 2.36–2.55 Å
Cu ×1 at 0.4860 0.2797 0.4975; neighbours 4 S at 2.42–2.57 Å
S ×1 at 0.8109 0.0101 0.6216; neighbours 1 Li at 2.29 Å, 3 Cu at 2.31–2.57 Å, 5 Sr at 2.91–3.78 Å
S ×1 at 0.3094 0.5123 0.6579; neighbours 3 Cu at 2.30–2.43 Å, 1 Mn at 2.87 Å, 4 Sr at 2.98–3.37 Å
S ×1 at 0.6760 0.4828 0.3332; neighbours 3 Cu at 2.40–2.43 Å, 1 Mn at 2.85 Å, 5 Sr at 3.10–3.82 Å
S ×1 at 0.1632 0.0065 0.3533; neighbours 3 Cu at 2.36–2.57 Å, 1 Mn at 2.45 Å, 5 Sr at 3.09–3.83 Å
O ×1 at 0.2769 0.1850 0.0150; neighbours 1 Li at 1.83 Å, 2 Mn at 2.06–2.25 Å, 3 Sr at 2.50–2.64 Å
O ×1 at 0.7175 0.7941 0.9932; neighbours 2 Mn at 1.97–2.19 Å, 4 Sr at 2.46–3.25 Å
O ×1 at 0.7652 0.3059 0.9514; neighbours 1 Li at 1.82 Å, 1 Mn at 2.07 Å, 3 Sr at 2.48–2.54 Å
O ×1 at 0.2302 0.6964 0.0149; neighbours 2 Mn at 2.01–2.07 Å, 4 Sr at 2.43–3.15 Å
Volume 295.1 Å³ per formula unit, formation energy -32.61 eV per formula unit